Crystal structure (computed, ±3 kJ/mol per atom)

### FeO2
Space group R3m (No. 160), 36 atoms in the conventional cell
Cell: a = 5.646 Å, c = 13.898 Å
Fe ×3; neighbours 4 O at 1.84–1.94 Å
Fe ×9; neighbours 6 O at 1.80–1.96 Å
O ×9; neighbours 3 Fe at 1.84–1.91 Å
O ×3; neighbours 4 Fe at 1.94–1.96 Å
O ×3; neighbours 3 Fe at 1.89 Å
O ×9; neighbours 2 Fe at 1.80 Å
Volume 32.0 Å³ per formula unit, formation energy -328 kJ/mol